Crystal structure (calculated, machine-learned potential, ±5 kJ/mol per atom)

### FeH12C6NCl2O4
Space group P2_1/c (No. 14), 104 atoms in the conventional cell
Cell: a = 7.859 Å, b = 8.465 Å, c = 17.396 Å, β = 90.96 °
Fe ×4 at 0.9191 0.7492 0.4071
H ×4 at 0.4260 0.8649 0.5582
H ×4 at 0.3944 0.6594 0.5399
H ×4 at 0.6024 0.7437 0.5340
H ×4 at 0.7047 0.5475 0.6234
H ×4 at 0.4962 0.4663 0.6321
H ×4 at 0.6134 0.5323 0.7156
H ×4 at 0.2937 0.8383 0.6794
H ×4 at 0.3749 0.7020 0.7490
H ×4 at 0.2633 0.6309 0.6657
H ×4 at 0.5806 0.9484 0.6698
H ×4 at 0.7536 0.8215 0.6484
H ×4 at 0.6544 0.8062 0.7394
C ×4 at 0.4814 0.7475 0.5630
C ×4 at 0.5867 0.5525 0.6549
C ×4 at 0.3486 0.7217 0.6881
C ×4 at 0.6346 0.8315 0.6787
C ×4 at 0.0920 0.5293 0.5038
C ×4 at 0.9511 0.9651 0.5338
N ×4 at 0.5123 0.7133 0.6462
Cl ×4 at 0.0044 0.6485 0.2959
Cl ×4 at 0.6571 0.8458 0.3724
O ×4 at 0.8802 0.8355 0.5221
O ×4 at 0.1303 0.6484 0.4658
O ×4 at 0.0491 0.9553 0.4053
O ×4 at 0.8110 0.5488 0.4524
Volume 289.3 Å³ per formula unit, formation energy -1475 kJ/mol